# Coordination of Ru by N alone, 108 crystal sites (calculated)

{"neighbours": "1", "share": "4%"}
{"neighbours": "2", "share": "4%"}
{"neighbours": "3", "share": "9%"}
{"neighbours": "4", "share": "56%"}
{"neighbours": "5", "share": "8%"}
{"neighbours": "6", "share": "19%"}


# Coordination of Ru by O alone, 763 crystal sites

| neighbours | share |
| --- | --- |
| 6 | 93% |
| 4 | 4% |
| 5 | 3% |


# Coordination of Sb by Br alone, 55 crystal sites

| neighbours | share |
| --- | --- |
| 3 | 16% |
| 6 | 82% |
| other | 2% |


# Coordination of Sb by I alone, 42 crystal sites

| neighbours | share |
| --- | --- |
| 6 | 83% |
| 3 | 10% |
| 4 | 5% |
| 5 | 2% |


# Coordination of Sb by N alone, 73 crystal sites

neighbours  share
1           4%
2           10%
3           41%
4           37%
6           7%
other       1%


# Coordination of Sb by S alone, 665 crystal sites

| neighbours | share |
| --- | --- |
| 3 | 62% |
| 4 | 29% |
| 5 | 6% |
| 6 | 2% |
| other | 1% |